Crystal structures (computed, ±1.2 kcal/mol per atom)

### Hf2Ni7
Space group C2/m (No. 12), 18 atoms in the conventional cell
Cell: a = 4.641 Å, b = 8.148 Å, c = 6.244 Å, β = 106.11 °
Hf ×4 at 0.8940 0.0000 0.7288
Ni ×4 at 0.7500 0.7500 0.0000
Ni ×8 at 0.3715 0.8356 0.6554
Ni ×2 at 0.0000 0.5000 0.0000
Volume 113.4 Å³ per formula unit, formation energy -96 kcal/mol

---

### HfNi2
Space group Fd-3m (No. 227), 24 atoms in the conventional cell, origin choice 2
Cell: a = 6.893 Å
Hf ×8 at 0.8750 0.8750 0.3750
Ni ×16 at 0.5000 0.5000 0.0000
Volume 40.9 Å³ per formula unit, formation energy -33 kcal/mol

---

### HfNi3
Space group P6_3/mmc (No. 194), 40 atoms in the conventional cell
Cell: a = 5.257 Å, c = 21.292 Å
Hf ×4 at 0.3333 0.6667 0.9539
Hf ×4 at 0.3333 0.6667 0.1511
Hf ×2 at 0.0000 0.0000 0.7500
Ni ×12 at 0.8321 0.1679 0.3504
Ni ×6 at 0.5111 0.0222 0.2500
Ni ×12 at 0.1559 0.3118 0.0513
Volume 51.0 Å³ per formula unit, formation energy -49 kcal/mol

---

### NiHfO3
Space group Pnma (No. 62), 20 atoms in the conventional cell
Cell: a = 5.381 Å, b = 7.614 Å, c = 4.989 Å
Hf ×4 at 0.4185 0.7500 0.4639
Ni ×4 at 0.0000 0.5000 0.5000
O ×4 at 0.9285 0.2500 0.3380
O ×8 at 0.6860 0.9192 0.3176
Volume 51.1 Å³ per formula unit, formation energy -316 kcal/mol

---

### Hf2OsNi
Space group Fm-3m (No. 225), 16 atoms in the conventional cell
Cell: a = 6.415 Å
Hf ×8 at 0.2500 0.2500 0.7500
Ni ×4 at 0.5000 0.5000 0.5000
Os ×4 at 0.5000 0.0000 0.5000
Volume 66.0 Å³ per formula unit, formation energy -53 kcal/mol

---

### HfNi4P2
Space group P4_2/mnm (No. 136), 14 atoms in the conventional cell
Cell: a = 6.889 Å, c = 3.544 Å
Hf ×2 at 0.5000 0.5000 0.0000
Ni ×8 at 0.1667 0.5840 0.5000
P ×4 at 0.7189 0.7189 0.5000
Volume 84.1 Å³ per formula unit, formation energy -134 kcal/mol

---

### HfNiP
Space group Pnma (No. 62), 12 atoms in the conventional cell
Cell: a = 6.260 Å, b = 3.674 Å, c = 7.134 Å
Hf ×4 at 0.0209 0.2500 0.6821
Ni ×4 at 0.1532 0.2500 0.0667
P ×4 at 0.7765 0.2500 0.1143
Volume 41.0 Å³ per formula unit, formation energy -80 kcal/mol

---

### Hf2Ni3P3
Space group Pnma (No. 62), 32 atoms in the conventional cell
Cell: a = 12.241 Å, b = 3.586 Å, c = 9.959 Å
Hf ×4 at 0.9958 0.7500 0.3361
Hf ×4 at 0.7089 0.7500 0.4263
Ni ×4 at 0.9833 0.7500 0.9050
Ni ×4 at 0.7176 0.7500 0.1349
Ni ×4 at 0.1658 0.7500 0.7725
P ×4 at 0.8971 0.7500 0.1023
P ×4 at 0.8563 0.7500 0.7377
P ×4 at 0.1264 0.7500 0.5533
Volume 109.3 Å³ per formula unit, formation energy -199 kcal/mol